## Crystal structures (calculated, ±0.03 eV/atom)

Li4Ti7O16
Space group Pnnm (No. 58), 54 atoms in the conventional cell
Cell: a = 8.317 Å, b = 11.543 Å, c = 5.920 Å
Li ×4 at 0.8905 0.8715 0.5000; neighbours 4 O at 1.98 Å
Li ×4 at 0.3736 0.1314 0.0000; neighbours 4 O at 1.93–1.95 Å
Ti ×8 at 0.2655 0.8842 0.2601; neighbours 6 O at 1.84–2.10 Å, 1 Ti at 2.84 Å
Ti ×2 at 0.0000 0.0000 0.0000; neighbours 6 O at 1.93–2.00 Å
Ti ×4 at 0.9818 0.2608 0.0000; neighbours 6 O at 1.87–2.09 Å
O ×4 at 0.2418 0.9864 0.5000; neighbours 2 Ti at 1.86 Å, 1 Li at 1.98 Å
O ×8 at 0.0175 0.8759 0.7817; neighbours 3 Ti at 1.93–2.08 Å, 1 Li at 1.98 Å
O ×4 at 0.2399 0.9922 0.0000; neighbours 1 Li at 1.95 Å, 3 Ti at 1.99 Å
O ×4 at 0.7593 0.2386 0.0000; neighbours 3 Ti at 1.87–2.10 Å, 1 Li at 1.98 Å
O ×8 at 0.5151 0.1363 0.2579; neighbours 2 Ti at 1.84–1.88 Å, 1 Li at 1.93 Å
O ×4 at 0.7332 0.2333 0.5000; neighbours 1 Li at 1.95 Å, 3 Ti at 1.96–2.09 Å
Volume 284.2 Å³ per formula unit, formation energy -3.092 eV/atom

---

Li4Ti9O20
Space group I4_1/a (No. 88), 132 atoms in the conventional cell, origin choice 2
Cell: a = 13.063 Å, c = 8.408 Å
Li ×16 at 0.3730 0.5467 0.7023; neighbours 5 O at 1.90–2.44 Å
Ti ×16 at 0.4346 0.3484 0.7332; neighbours 6 O at 1.83–2.12 Å
Ti ×4 at 0.0000 0.7500 0.8750; neighbours 4 O at 1.81 Å
Ti ×16 at 0.6968 0.6102 0.9800; neighbours 6 O at 1.82–2.28 Å
O ×16 at 0.1907 0.5804 0.7341; neighbours 2 Ti at 1.84–1.89 Å, 2 Li at 1.92–2.44 Å
O ×16 at 0.5033 0.4743 0.7228; neighbours 2 Ti at 1.82–1.88 Å, 1 Li at 1.95 Å
O ×16 at 0.8082 0.9025 0.2734; neighbours 3 Ti at 1.83–2.28 Å, 1 Li at 2.15 Å
O ×16 at 0.4291 0.3301 0.5122; neighbours 2 Ti at 1.81–1.87 Å, 1 Li at 1.90 Å
O ×16 at 0.0884 0.8036 0.2696; neighbours 4 Ti at 2.02–2.12 Å
Volume 358.7 Å³ per formula unit, formation energy -3.091 eV/atom


## Crystal structures (±0.7 kcal/mol per atom)

LiTi2O4
Space group Imma (No. 74), 28 atoms in the conventional cell
Cell: a = 5.850 Å, b = 5.933 Å, c = 8.371 Å
Li ×4 at 0.7500 0.2500 0.7500; neighbours 6 O at 2.15–2.19 Å
Ti ×4 at 0.0000 0.0000 0.0000; neighbours 6 O at 1.96 Å
Ti ×4 at 0.2500 0.2500 0.2500; neighbours 6 O at 2.01–2.03 Å
O ×8 at 0.5000 0.9860 0.7337; neighbours 3 Ti at 1.96–2.03 Å, 2 Li at 2.15 Å
O ×8 at 0.2216 0.7500 0.9889; neighbours 3 Ti at 1.97–2.01 Å, 1 Li at 2.19 Å
Volume 72.6 Å³ per formula unit, formation energy -483 kcal/mol

Li14Ti21O48
Space group P1 (No. 1), 83 atoms in the conventional cell
Cell: a = 5.885 Å, b = 5.890 Å, c = 28.778 Å, α = 89.94 °, β = 89.94 °, γ = 60.12 °
Li: neighbours 4 to 6 O at 1.94–2.13 Å
Ti: neighbours 6 O at 1.78–2.16 Å, 0 to 2 Ti at 2.88 Å
O: neighbours 2 to 3 Ti at 1.78–2.16 Å, 0 to 2 Li at 1.94–2.13 Å
Volume 865.0 Å³ per formula unit, formation energy -5850 kcal/mol

Li3Ti8O16
Space group Pmmn (No. 59), 54 atoms in the conventional cell, origin choice 2
Cell: a = 5.909 Å, b = 11.820 Å, c = 8.359 Å
Li ×2 at 0.2500 0.7500 0.3785; neighbours 4 O at 1.97–2.00 Å
Li ×4 at 0.7500 0.9975 0.8735; neighbours 4 O at 1.98–2.00 Å
Ti ×4 at 0.7500 0.8748 0.2550; neighbours 6 O at 1.93–2.01 Å
Ti ×4 at 0.9994 0.7500 0.9985; neighbours 6 O at 1.93–2.01 Å
Ti ×4 at 0.2500 0.8731 0.7507; neighbours 6 O at 1.96–2.01 Å
Ti ×4 at 0.5000 0.0000 0.5000; neighbours 6 O at 1.96–2.00 Å
O ×4 at 0.7500 0.8623 0.0149; neighbours 3 Ti at 1.99–2.01 Å, 1 Li at 1.99 Å
O ×4 at 0.0301 0.7500 0.7686; neighbours 3 Ti at 1.93–1.96 Å
O ×8 at 0.0250 0.0005 0.7381; neighbours 1 Li at 1.98 Å, 3 Ti at 1.99–2.01 Å
O ×4 at 0.2500 0.8631 0.9903; neighbours 3 Ti at 2.00 Å, 1 Li at 2.00 Å
O ×4 at 0.2500 0.8872 0.5134; neighbours 1 Li at 1.97 Å, 3 Ti at 1.99 Å
O ×4 at 0.2500 0.1087 0.5158; neighbours 3 Ti at 1.93–1.96 Å
O ×4 at 0.0257 0.2500 0.7612; neighbours 3 Ti at 1.99–2.01 Å, 1 Li at 2.00 Å
Volume 291.9 Å³ per formula unit, formation energy -1922 kcal/mol

Li2TiVO4
Space group I-4m2 (No. 119), 16 atoms in the conventional cell
Cell: a = 4.038 Å, c = 8.363 Å
Li ×2 at 0.5000 0.5000 0.5000; neighbours 6 O at 2.02–2.16 Å
Li ×2 at 0.0000 0.5000 0.2500; neighbours 6 O at 2.02–2.12 Å
Ti ×2 at 0.0000 0.0000 0.5000; neighbours 6 O at 2.02 Å
V ×2 at 0.5000 0.0000 0.2500; neighbours 6 O at 2.02–2.07 Å
O ×4 at 0.0000 0.0000 0.2585; neighbours 1 Ti at 2.02 Å, 2 V at 2.02 Å, 3 Li at 2.02–2.16 Å
O ×4 at 0.5000 0.0000 0.4971; neighbours 3 Li at 2.02–2.12 Å, 2 Ti at 2.02 Å, 1 V at 2.07 Å
Volume 68.2 Å³ per formula unit, formation energy -500 kcal/mol